## Crystal structures (computed, ±0.7 kcal/mol per atom)

CoSi2O6
Space group P1 (No. 1), 18 atoms in the conventional cell
Cell: a = 5.273 Å, b = 6.272 Å, c = 6.343 Å, α = 84.10 °, β = 75.43 °, γ = 75.62 °
Co ×1 at 0.5003 0.8957 0.1079; neighbours 6 O at 1.79–2.11 Å
Co ×1 at 0.0037 0.0916 0.9091; neighbours 6 O at 1.80–1.93 Å
Si ×1 at 0.5081 0.3788 0.2100; neighbours 4 O at 1.60–1.65 Å
Si ×1 at 0.0025 0.6145 0.7828; neighbours 4 O at 1.60–1.65 Å
Si ×1 at 0.4907 0.7913 0.6201; neighbours 4 O at 1.60–1.65 Å
Si ×1 at 0.9954 0.2141 0.3904; neighbours 4 O at 1.61–1.66 Å
O ×1 at 0.7851 0.6554 0.6373; neighbours 2 Si at 1.60 Å
O ×1 at 0.4823 0.6192 0.0820; neighbours 1 Si at 1.63 Å, 1 Co at 1.79 Å
O ×1 at 0.3688 0.9690 0.8158; neighbours 1 Si at 1.65 Å, 2 Co at 1.85–2.11 Å
O ×1 at 0.7066 0.3613 0.3672; neighbours 2 Si at 1.60 Å
O ×1 at 0.0281 0.3729 0.9082; neighbours 1 Si at 1.63 Å, 1 Co at 1.80 Å
O ×1 at 0.0957 0.0409 0.1892; neighbours 1 Si at 1.66 Å, 2 Co at 1.93–2.06 Å
O ×1 at 0.5223 0.9171 0.3815; neighbours 1 Si at 1.62 Å, 1 Co at 1.79 Å
O ×1 at 0.6271 0.1838 0.0309; neighbours 1 Si at 1.65 Å, 2 Co at 1.90–2.05 Å
O ×1 at 0.2950 0.6286 0.6396; neighbours 2 Si at 1.60 Å
O ×1 at 0.2120 0.3654 0.3445; neighbours 2 Si at 1.60–1.61 Å
O ×1 at 0.9082 0.8117 0.9588; neighbours 1 Si at 1.65 Å, 2 Co at 1.92–2.08 Å
O ×1 at 0.9681 0.0880 0.6257; neighbours 1 Si at 1.61 Å, 1 Co at 1.86 Å
Volume 98.2 Å³ per formula unit, formation energy -461 kcal/mol

Co2SiO4
Space group Pnma (No. 62), 28 atoms in the conventional cell
Cell: a = 10.243 Å, b = 5.979 Å, c = 4.760 Å
Co ×4 at 0.7238 0.7500 0.0082; neighbours 6 O at 2.06–2.21 Å
Co ×4 at 0.5000 0.5000 0.5000; neighbours 6 O at 2.09–2.15 Å
Si ×4 at 0.4050 0.7500 0.9276; neighbours 4 O at 1.62–1.65 Å
O ×4 at 0.9074 0.7500 0.2325; neighbours 1 Si at 1.62 Å, 3 Co at 2.09–2.16 Å
O ×8 at 0.1639 0.4670 0.2795; neighbours 1 Si at 1.64 Å, 3 Co at 2.06–2.21 Å
O ×4 at 0.9480 0.2500 0.2849; neighbours 1 Si at 1.65 Å, 3 Co at 2.06–2.09 Å
Volume 72.9 Å³ per formula unit, formation energy -340 kcal/mol

---

## Crystal structures (±3 kJ/mol per atom)

### Co2SiO4
Space group Fd-3m (No. 227), 56 atoms in the conventional cell, origin choice 2
Cell: a = 8.102 Å
Co ×16 at 0.2500 0.7500 0.0000; neighbours 6 O at 2.09 Å
Si ×8 at 0.8750 0.3750 0.3750; neighbours 4 O at 1.65 Å
O ×32 at 0.7573 0.2573 0.2573; neighbours 1 Si at 1.65 Å, 3 Co at 2.09 Å
Volume 66.5 Å³ per formula unit, formation energy -1407 kJ/mol

### CoSiO4
Space group Pna2_1 (No. 33), 24 atoms in the conventional cell
Cell: a = 9.653 Å, b = 8.399 Å, c = 5.320 Å
Co ×4 at 0.3104 0.4736 0.7595; neighbours 4 O at 1.77 Å
Si ×4 at 0.3765 0.6734 0.2598; neighbours 4 O at 1.62 Å
O ×4 at 0.2002 0.0521 0.5678; neighbours 1 Si at 1.62 Å, 1 Co at 1.77 Å
O ×4 at 0.1610 0.3563 0.6946; neighbours 1 Si at 1.62 Å, 1 Co at 1.78 Å
O ×4 at 0.9570 0.1512 0.7330; neighbours 1 Si at 1.62 Å, 1 Co at 1.77 Å
O ×4 at 0.6741 0.3665 0.0434; neighbours 1 Si at 1.62 Å, 1 Co at 1.77 Å
Volume 107.8 Å³ per formula unit, formation energy -991 kJ/mol

### CoSiO4
Space group P1 (No. 1), 72 atoms in the conventional cell
Cell: a = 9.889 Å, b = 10.115 Å, c = 10.401 Å, α = 107.51 °, β = 111.09 °, γ = 101.00 °
Co: neighbours 4 to 6 O at 1.76–2.17 Å
Si: neighbours 4 O at 1.56–1.76 Å
O: neighbours 0 to 2 Si at 1.56–1.76 Å, 0 to 2 Co at 1.76–2.17 Å, 0 to 1 O at 1.20–1.46 Å
Volume 72.7 Å³ per formula unit, formation energy -1000 kJ/mol

### CoSi2O6
Space group C2/c (No. 15), 36 atoms in the conventional cell
Cell: a = 9.218 Å, b = 8.241 Å, c = 5.224 Å, β = 110.38 °
Co ×4 at 0.0000 0.9131 0.7500; neighbours 6 O at 1.79–1.94 Å
Si ×8 at 0.1992 0.5920 0.7495; neighbours 4 O at 1.59–1.67 Å
O ×8 at 0.1397 0.5003 0.9631; neighbours 2 Si at 1.59 Å
O ×8 at 0.1400 0.7774 0.7011; neighbours 1 Si at 1.61 Å, 1 Co at 1.79 Å
O ×8 at 0.3919 0.4146 0.3635; neighbours 1 Si at 1.67 Å, 2 Co at 1.92–1.94 Å
Volume 93.0 Å³ per formula unit, formation energy -1944 kJ/mol

### CoSiO3
Space group Pbca (No. 61), 80 atoms in the conventional cell
Cell: a = 5.173 Å, b = 18.218 Å, c = 8.869 Å
Co ×8 at 0.1330 0.6238 0.6552; neighbours 6 O at 2.04–2.16 Å
Co ×8 at 0.3547 0.3775 0.5141; neighbours 6 O at 1.99–2.43 Å
Si ×8 at 0.0476 0.2716 0.6591; neighbours 4 O at 1.60–1.65 Å
Si ×8 at 0.7964 0.0278 0.1645; neighbours 4 O at 1.59–1.67 Å
O ×8 at 0.2960 0.9389 0.3390; neighbours 1 Si at 1.62 Å, 3 Co at 2.07–2.16 Å
O ×8 at 0.5323 0.3168 0.3397; neighbours 1 Si at 1.61 Å, 3 Co at 2.04–2.14 Å
O ×8 at 0.3988 0.9467 0.6952; neighbours 2 Si at 1.67 Å, 1 Co at 2.43 Å
O ×8 at 0.3234 0.1969 0.2279; neighbours 2 Si at 1.64–1.65 Å, 1 Co at 2.34 Å
O ×8 at 0.4511 0.6904 0.9970; neighbours 1 Si at 1.60 Å, 2 Co at 2.01–2.04 Å
O ×8 at 0.1873 0.4320 0.9818; neighbours 1 Si at 1.59 Å, 2 Co at 1.99–2.06 Å
Volume 52.2 Å³ per formula unit, formation energy -1170 kJ/mol

### Sr2CoSi2O7
Space group P-42_1m (No. 113), 24 atoms in the conventional cell
Cell: a = 8.002 Å, c = 5.140 Å
Sr ×4 at 0.1657 0.6657 0.0065; neighbours 8 O at 2.54–2.76 Å
Co ×2 at 0.0000 0.0000 0.5000; neighbours 4 O at 1.95 Å
Si ×4 at 0.6382 0.1382 0.4450; neighbours 4 O at 1.60–1.66 Å
O ×2 at 0.0000 0.5000 0.6635; neighbours 2 Si at 1.66 Å, 2 Sr at 2.57 Å
O ×4 at 0.6394 0.1394 0.7556; neighbours 1 Si at 1.60 Å, 3 Sr at 2.55–2.74 Å
O ×8 at 0.0793 0.1915 0.7014; neighbours 1 Si at 1.63 Å, 1 Co at 1.95 Å, 2 Sr at 2.54–2.76 Å
Volume 164.6 Å³ per formula unit, formation energy -3548 kJ/mol

### ZnCoSiO5
Space group P-1 (No. 2), 16 atoms in the conventional cell
Cell: a = 5.206 Å, b = 5.243 Å, c = 6.736 Å, α = 107.32 °, β = 106.79 °, γ = 99.88 °
Zn ×2 at 0.2757 0.6378 0.7356; neighbours 6 O at 2.00–2.26 Å
Co ×1 at 0.0000 0.0000 0.5000; neighbours 6 O at 1.78–1.91 Å
Co ×1 at 0.0000 0.0000 0.0000; neighbours 6 O at 1.79–1.90 Å
Si ×2 at 0.6797 0.3551 0.7515; neighbours 4 O at 1.61–1.64 Å
O ×2 at 0.7649 0.2303 0.9455; neighbours 1 Si at 1.61 Å, 1 Co at 1.90 Å, 1 Zn at 2.14 Å
O ×2 at 0.8767 0.3206 0.5999; neighbours 1 Si at 1.64 Å, 1 Co at 1.91 Å, 2 Zn at 2.17–2.26 Å
O ×2 at 0.6494 0.7500 0.4044; neighbours 1 Si at 1.62 Å, 1 Co at 1.86 Å, 1 Zn at 2.13 Å
O ×2 at 0.3104 0.3157 0.1473; neighbours 1 Si at 1.64 Å, 1 Co at 1.87 Å, 1 Zn at 2.01 Å
O ×2 at 0.9106 0.0572 0.2438; neighbours 2 Co at 1.78 Å, 1 Zn at 2.00 Å
Volume 80.6 Å³ per formula unit, formation energy -1474 kJ/mol

### Zn3Co2Si3O12
Space group Ia-3d (No. 230), 160 atoms in the conventional cell
Cell: a = 11.430 Å
Zn ×24 at 0.1250 0.0000 0.2500; neighbours 8 O at 2.19–2.33 Å
Co ×16 at 0.2500 0.7500 0.7500; neighbours 6 O at 1.89 Å
Si ×24 at 0.2500 0.6250 0.5000; neighbours 4 O at 1.64 Å
O ×96 at 0.3465 0.0323 0.5509; neighbours 1 Si at 1.64 Å, 1 Co at 1.89 Å, 2 Zn at 2.19–2.33 Å
Volume 186.7 Å³ per formula unit, formation energy -4273 kJ/mol